Crystal structures of CuHClO (computed, machine-learned potential, ±0.6 kcal/mol)

a) P2_1/c, 50.4 Å³ per formula unit, relative energy 0.0 kcal/mol
   Cu: 3 O at 1.97–2.01 Å, 3 Cl at 2.28–2.71 Å
   H: 1 O at 0.97 Å
   Cl: 3 Cu at 2.28–2.71 Å
   O: 1 H at 0.97 Å, 3 Cu at 1.97–2.01 Å
b) P2_1/c, 63.7 Å³ per formula unit, relative energy 41.5 kcal/mol
   Cu: 3 O at 1.82–1.90 Å
   H: 1 Cl at 1.29 Å
   Cl: 1 H at 1.29 Å
   O: 3 Cu at 1.82–1.90 Å

---

Crystal structures of CuHO2

a) Cmc2_1, 34.3 Å³ per formula unit, relative energy 6.2 kcal/mol; a = 2.921 Å, b = 11.940 Å, c = 3.929 Å
   Cu (0.500, 0.679, 0.456): 6 O at 1.94–2.01 Å
   H (0.000, 0.521, 0.267): 1 O at 1.00 Å
   O (0.500, 0.928, 0.967): 1 H at 1.00 Å, 2 Cu at 1.94 Å
   O (0.000, 0.791, 0.458): 4 Cu at 1.98–2.01 Å

b) Cm, 36.7 Å³ per formula unit, relative energy 1.9 kcal/mol; a = 6.140 Å, b = 2.724 Å, c = 4.408 Å, β = 94.6 °
   Cu (0.494, 0.000, 0.989): 4 O at 1.82–1.84 Å
   H (0.015, 0.000, 0.540): 1 O at 1.02 Å
   O (0.398, 0.500, 0.218): 2 Cu at 1.82 Å
   O (0.093, 0.000, 0.753): 1 H at 1.02 Å, 2 Cu at 1.84 Å

c) Pmn2_1, 34.8 Å³ per formula unit, relative energy 0.0 kcal/mol; a = 2.723 Å, b = 5.801 Å, c = 4.411 Å
   Cu (0.000, 0.264, 0.782): 5 O at 1.82–2.45 Å
   H (0.500, 0.234, 0.339): 1 O at 1.01 Å
   O (0.000, 0.849, 0.041): 1 H at 1.01 Å, 2 Cu at 1.85 Å
   O (0.000, 0.639, 0.525): 3 Cu at 1.82–2.45 Å

---

Crystal structures of CuHgO2

A) C2/m, 53.6 Å³ per formula unit, energy above the lowest 0.0 kcal/mol
   Cu: 4 O at 1.94 Å
   Hg: 2 O at 2.02 Å
   O: 2 Cu at 1.94 Å, 1 Hg at 2.02 Å

B) C2/m, 52.9 Å³ per formula unit, energy above the lowest 0.0 kcal/mol
   Cu: 4 O at 1.95 Å
   Hg: 2 O at 2.02 Å
   O: 2 Cu at 1.95 Å, 1 Hg at 2.02 Å